## Relaxed crystal structures (calculated, ±0.03 eV per atom)

XeNbF11
Space group Pnma (No. 62), 52 atoms in the conventional cell
Cell: a = 16.774 Å, b = 8.203 Å, c = 5.559 Å
Nb ×4; neighbours 6 F at 1.85–1.95 Å
Xe ×4; neighbours 5 F at 1.82–1.85 Å
F ×4; neighbours 1 Xe at 1.82 Å
F ×8; neighbours 1 Xe at 1.85 Å
F ×8; neighbours 1 Nb at 1.89 Å
F ×4; neighbours 1 Nb at 1.93 Å
F ×4; neighbours 1 Nb at 1.85 Å
F ×4; neighbours 1 Nb at 1.86 Å
F ×4; neighbours 1 Nb at 1.95 Å
F ×8; neighbours 1 Xe at 1.85 Å
Volume 191.2 Å³ per formula unit, formation energy -22.80 eV per formula unit

NdF3
Space group P6_3cm (No. 185), 24 atoms in the conventional cell
Cell: a = 6.973 Å, c = 7.146 Å
Nd ×6; neighbours 11 F at 2.33–3.02 Å
F ×6; neighbours 4 Nd at 2.39–2.75 Å
F ×2; neighbours 3 Nd at 2.33 Å
F ×4; neighbours 3 Nd at 2.37 Å
F ×6; neighbours 4 Nd at 2.39–3.02 Å
Volume 50.1 Å³ per formula unit, formation energy -17.61 eV per formula unit
Same arrangement of atoms: LaF3, YH3, UF3

NdOF
Space group R-3m (No. 166), 18 atoms in the conventional cell
Cell: a = 3.926 Å, c = 19.562 Å
Nd ×6; neighbours 4 O at 2.35 Å, 4 F at 2.50 Å
O ×6; neighbours 4 Nd at 2.35 Å
F ×6; neighbours 4 Nd at 2.50 Å
Volume 43.5 Å³ per formula unit, formation energy -12.40 eV per formula unit
Same arrangement of atoms: ThNF, CeOF, TbOF, YOF

Nd3O2F5
Space group P1 (No. 1), 20 atoms in the conventional cell
Cell: a = 3.915 Å, b = 6.981 Å, c = 10.684 Å, α = 108.61 °, β = 100.34 °, γ = 90.01 °
Nd ×1; neighbours 3 O at 2.40–2.49 Å, 7 F at 2.46–2.62 Å
Nd ×1; neighbours 6 F at 2.32–2.47 Å, 2 O at 2.37 Å
Nd ×1; neighbours 4 O at 2.34–2.76 Å, 6 F at 2.45–2.79 Å
Nd ×1; neighbours 2 O at 2.28–2.32 Å, 7 F at 2.33–2.69 Å
Nd ×1; neighbours 4 O at 2.26–2.35 Å, 4 F at 2.59–2.81 Å
Nd ×1; neighbours 1 O at 2.28 Å, 9 F at 2.34–2.71 Å
O ×1; neighbours 4 Nd at 2.26–2.40 Å
O ×1; neighbours 4 Nd at 2.28–2.76 Å
O ×1; neighbours 4 Nd at 2.28–2.35 Å
O ×1; neighbours 4 Nd at 2.31–2.49 Å
F ×1; neighbours 3 Nd at 2.42–2.67 Å
F ×1; neighbours 4 Nd at 2.33–2.48 Å
F ×1; neighbours 4 Nd at 2.36–2.71 Å
F ×1; neighbours 4 Nd at 2.43–2.52 Å
F ×1; neighbours 4 Nd at 2.43–2.68 Å
F ×1; neighbours 4 Nd at 2.37–2.59 Å
F ×1; neighbours 4 Nd at 2.32–2.59 Å
F ×1; neighbours 3 Nd at 2.34–2.47 Å
F ×1; neighbours 3 Nd at 2.34–2.40 Å
F ×1; neighbours 6 Nd at 2.60–2.81 Å
Volume 135.9 Å³ per formula unit, formation energy -41.50 eV per formula unit